# Crystal structure (computed, from a machine-learned potential, ±0.03 eV/atom)

MgLu2Se4
Space group Pnma (No. 62), 28 atoms in the conventional cell
Cell: a = 13.757 Å, b = 7.982 Å, c = 6.700 Å
Lu ×4; neighbours 6 Se at 2.75–2.82 Å
Lu ×4; neighbours 6 Se at 2.78–2.85 Å
Mg ×4; neighbours 4 Se at 2.49–2.57 Å
Se ×8; neighbours 1 Mg at 2.56 Å, 3 Lu at 2.82–2.85 Å
Se ×4; neighbours 1 Mg at 2.57 Å, 3 Lu at 2.78–2.80 Å
Se ×4; neighbours 1 Mg at 2.49 Å, 3 Lu at 2.75–2.80 Å
Volume 184.0 Å³ per formula unit, formation energy -1.923 eV/atom